Relaxed crystal structures (computed, from a machine-learned potential, ±1.2 kcal/mol per atom)

### Nb10C7
Space group C2/m (No. 12), 34 atoms in the conventional cell
Cell: a = 5.435 Å, b = 15.626 Å, c = 5.438 Å, β = 109.66 °
Nb ×8 at 0.2431 0.3036 0.7658; neighbours 4 C at 2.12–2.23 Å, 12 Nb at 3.03–3.36 Å
Nb ×8 at 0.7493 0.6019 0.7431; neighbours 4 C at 2.19–2.25 Å, 12 Nb at 3.03–3.26 Å
Nb ×4 at 0.2620 0.5000 0.7379; neighbours 5 C at 2.11–2.23 Å, 12 Nb at 3.04–3.26 Å
C ×4 at 0.5000 0.7999 0.0000; neighbours 6 Nb at 2.12–2.23 Å
C ×4 at 0.5000 0.6012 0.0000; neighbours 6 Nb at 2.14–2.25 Å
C ×4 at 0.0000 0.6006 0.5000; neighbours 6 Nb at 2.19–2.22 Å
C ×2 at 0.5000 0.5000 0.5000; neighbours 6 Nb at 2.11–2.22 Å
Volume 217.4 Å³ per formula unit, formation energy -250 kcal/mol

### Nb2C
Space group P-3m1 (No. 164), 3 atoms in the conventional cell
Cell: a = 3.116 Å, c = 4.957 Å
Nb ×2 at 0.6667 0.3333 0.2492; neighbours 3 C at 2.19 Å, 12 Nb at 3.06–3.12 Å
C ×1 at 0.0000 0.0000 0.5000; neighbours 6 Nb at 2.19 Å
Volume 41.7 Å³ per formula unit, formation energy -41 kcal/mol


Relaxed crystal structures (±0.05 eV per atom)

### Nb4C3
Space group R3m (No. 160), 21 atoms in the conventional cell
Cell: a = 3.127 Å, c = 30.520 Å
Nb ×3 at 0.3333 0.6667 0.0407; neighbours 6 C at 2.25 Å, 12 Nb at 3.10–3.20 Å
Nb ×3 at 0.3333 0.6667 0.2913; neighbours 3 C at 2.15 Å, 12 Nb at 3.09–3.13 Å
Nb ×3 at 0.0000 0.0000 0.2091; neighbours 3 C at 2.17 Å, 12 Nb at 3.08–3.13 Å
Nb ×3 at 0.6667 0.3333 0.1274; neighbours 6 C at 2.22 Å, 12 Nb at 3.08–3.20 Å
C ×3 at 0.3333 0.6667 0.1695; neighbours 6 Nb at 2.17–2.22 Å
C ×3 at 0.6667 0.3333 0.3293; neighbours 6 Nb at 2.15–2.26 Å
C ×3 at 0.0000 0.0000 0.0846; neighbours 6 Nb at 2.23–2.25 Å
Volume 86.2 Å³ per formula unit, formation energy -4.39 eV per formula unit

### Nb4Ni2C
Space group Fd-3m (No. 227), 112 atoms in the conventional cell, origin choice 2
Cell: a = 11.638 Å
Nb ×48 at 0.4413 0.6250 0.1250; neighbours 2 C at 2.17 Å, 4 Ni at 2.81–3.05 Å, 10 Nb at 3.02–3.11 Å
Nb ×16 at 0.0000 0.0000 0.5000; neighbours 6 Ni at 2.50 Å, 6 Nb at 3.03 Å
Ni ×32 at 0.2046 0.2046 0.7046; neighbours 9 Nb at 2.50–3.05 Å, 3 Ni at 2.62 Å
C ×16 at 0.7500 0.5000 0.2500; neighbours 6 Nb at 2.17 Å
Volume 98.5 Å³ per formula unit, formation energy -2.92 eV per formula unit